Lowest-energy products of mixtures of solids, 0 K (calculated)

2 ErF3 + 3 Eu -> 2 Er + 3 EuF2   -202 ± 20 kJ/mol
NbBr5 + OsBr4: no products of lower energy found
HCl + Pt: no products of lower energy found
Ac2O3 + Zn: no products of lower energy found
ZrCl4 + PbCl2: no products of lower energy found
BeCl2 + Mo: no products of lower energy found
Na2Te + Cs2Te -> 2 CsNaTe   -35 ± 17 kJ/mol
4 VCl5 + 10 Hg -> 5 Hg2Cl2 + 2 VCl2 + 2 VCl3   -1028 ± 60 kJ/mol
InF3 + TlF: no products of lower energy found
PrBr3 + RhBr3: no products of lower energy found